## Relaxed crystal structures (computed, machine-learned potential, ±0.05 eV/atom)

### Na15Mo7N19
Space group P1 (No. 1), 82 atoms in the conventional cell
Cell: a = 6.120 Å, b = 11.568 Å, c = 18.603 Å, α = 91.72 °, β = 93.57 °, γ = 101.92 °
Na: neighbours 4 to 6 N at 2.26–3.10 Å
Mo: neighbours 4 N at 1.75–1.98 Å
N: neighbours 1 to 2 Mo at 1.75–1.98 Å, 2 to 5 Na at 2.26–3.10 Å
Volume 642.4 Å³ per formula unit, formation energy −0.341 eV/atom

### Na3MoN3
Space group Cc (No. 9), 56 atoms in the conventional cell
Cell: a = 13.652 Å, b = 10.914 Å, c = 6.326 Å, β = 116.74 °
Na ×4 at 0.4938 0.2111 0.0286
Na ×4 at 0.3795 0.0177 0.5689
Na ×4 at 0.6226 0.0226 0.8099
Na ×4 at 0.7335 0.7360 0.0389
Na ×4 at 0.1134 0.0363 0.5964
Na ×4 at 0.8618 0.9793 0.1390
Mo ×4 at 0.4988 0.7372 0.0041
Mo ×4 at 0.7516 0.7601 0.5801
N ×4 at 0.5023 0.8923 0.9063
N ×4 at 0.5356 0.6338 0.8285
N ×4 at 0.7412 0.8888 0.7465
N ×4 at 0.2983 0.1298 0.7750
N ×4 at 0.6051 0.2776 0.8309
N ×4 at 0.3503 0.3054 0.4500
Volume 105.2 Å³ per formula unit, formation energy −0.382 eV/atom

### NaMoN2
Space group Pbca (No. 61), 64 atoms in the conventional cell
Cell: a = 5.611 Å, b = 11.151 Å, c = 15.125 Å
Na ×8 at 0.2785 0.4995 0.9459
Na ×8 at 0.2329 0.7759 0.8175
Mo ×8 at 0.7852 0.5192 0.8086
Mo ×8 at 0.7294 0.7728 0.9322
N ×8 at 0.0112 0.8140 0.0001
N ×8 at 0.5933 0.9211 0.9011
N ×8 at 0.8252 0.6853 0.8312
N ×8 at 0.5441 0.9828 0.7046
Volume 59.1 Å³ per formula unit, formation energy −0.211 eV/atom

### Na6MoN4
Space group P4_2/nmc (No. 137), 22 atoms in the conventional cell, origin choice 2
Cell: a = 7.424 Å, c = 5.740 Å
Na ×4 at 0.7500 0.7500 0.3767
Na ×8 at 0.4558 0.9558 0.2500
Mo ×2 at 0.7500 0.2500 0.2500
N ×8 at 0.7500 0.0334 0.0750
Volume 158.2 Å³ per formula unit, formation energy −0.258 eV/atom
Same arrangement of atoms: Li6N4S, Na6RuN4, Na6TeN4, Na6WN4


Na3MoNO3
Space group Pmn2_1 (No. 31), 16 atoms in the conventional cell
Cell: a = 7.261 Å, b = 6.205 Å, c = 5.550 Å
Na ×2 at 0.5000 0.8298 0.5143; neighbours 3 O at 2.33–2.34 Å, 1 N at 2.36 Å
Na ×4 at 0.7578 0.3294 0.5124; neighbours 3 O at 2.28–2.31 Å, 1 N at 2.33 Å
Mo ×2 at 0.0000 0.8279 0.5029; neighbours 1 N at 1.72 Å, 3 O at 1.83 Å
N ×2 at 0.5000 0.1750 0.6922; neighbours 1 Mo at 1.72 Å, 3 Na at 2.33–2.36 Å
O ×4 at 0.2088 0.6871 0.6022; neighbours 1 Mo at 1.83 Å, 3 Na at 2.29–2.34 Å
O ×2 at 0.5000 0.8901 0.1006; neighbours 1 Mo at 1.83 Å, 3 Na at 2.28–2.33 Å
Volume 125.0 Å³ per formula unit, formation energy -1.664 eV/atom

NaMo3NO10
Space group Pna2_1 (No. 33), 60 atoms in the conventional cell
Cell: a = 9.488 Å, b = 13.977 Å, c = 7.393 Å
Na ×4 at 0.9698 0.8377 0.2591; neighbours 6 O at 2.31–2.71 Å
Mo ×4 at 0.6227 0.8897 0.5095; neighbours 6 O at 1.69–2.49 Å
Mo ×4 at 0.3880 0.1138 0.5135; neighbours 6 O at 1.69–2.48 Å
Mo ×4 at 0.8229 0.5839 0.2363; neighbours 6 O at 1.70–2.24 Å
N ×4 at 0.7170 0.1052 0.1290; neighbours 1 O at 1.32 Å
O ×4 at 0.7869 0.8884 0.0611; neighbours 1 Mo at 1.70 Å, 1 Na at 2.38 Å
O ×4 at 0.2022 0.1167 0.9706; neighbours 1 Mo at 1.69 Å, 1 Na at 2.35 Å
O ×4 at 0.8848 0.4297 0.2651; neighbours 3 Mo at 1.93–2.24 Å
O ×4 at 0.8196 0.7057 0.2458; neighbours 1 Mo at 1.70 Å, 1 Na at 2.33 Å
O ×4 at 0.6498 0.5509 0.2408; neighbours 1 Mo at 1.71 Å, 1 Na at 2.31 Å
O ×4 at 0.8953 0.5515 0.0098; neighbours 3 Mo at 1.87–2.27 Å
O ×4 at 0.1308 0.4366 0.0140; neighbours 1 N at 1.32 Å, 3 Mo at 2.12–2.49 Å
O ×4 at 0.5673 0.7749 0.5292; neighbours 1 Mo at 1.69 Å, 1 Na at 2.71 Å
O ×4 at 0.4303 0.2310 0.4996; neighbours 1 Mo at 1.69 Å, 1 Na at 2.61 Å
O ×4 at 0.5549 0.9114 0.2666; neighbours 3 Mo at 1.93–2.21 Å
Volume 245.1 Å³ per formula unit, formation energy -1.571 eV/atom

NbMoN2
Space group Cm (No. 8), 8 atoms in the conventional cell
Cell: a = 5.851 Å, b = 3.012 Å, c = 5.084 Å, β = 110.89 °
Nb ×2 at 0.5064 0.0000 0.4819; neighbours 6 N at 2.18–2.33 Å, 2 Mo at 2.70 Å
Mo ×2 at 0.9953 0.0000 0.0371; neighbours 6 N at 2.05–2.46 Å, 2 Nb at 2.70 Å
N ×2 at 0.7533 0.5000 0.7457; neighbours 3 Nb at 2.18–2.33 Å, 3 Mo at 2.23–2.46 Å
N ×2 at 0.7451 0.0000 0.2352; neighbours 3 Mo at 2.05–2.09 Å, 3 Nb at 2.18 Å
Volume 41.9 Å³ per formula unit, formation energy -0.582 eV/atom

Ni2Mo3N
Space group P4_132 (No. 213), 24 atoms in the conventional cell
Cell: a = 6.611 Å
Ni ×8 at 0.9334 0.5666 0.4334; neighbours 3 Ni at 2.46 Å, 9 Mo at 2.72–2.81 Å
Mo ×12 at 0.2010 0.4510 0.1250; neighbours 2 N at 2.08 Å, 6 Ni at 2.72–2.81 Å, 6 Mo at 2.76–2.82 Å
N ×4 at 0.8750 0.1250 0.6250; neighbours 6 Mo at 2.08 Å
Volume 72.2 Å³ per formula unit, formation energy -0.270 eV/atom
Same arrangement of atoms: Ni2W3N, Al2Nb3N

Ni2Mo3N
Space group P4_132 (No. 213), 24 atoms in the conventional cell
Cell: a = 6.765 Å
Ni ×8 at 0.0460 0.9540 0.4540; neighbours 1 N at 2.00 Å
Mo ×12 at 0.1714 0.5786 0.3750; neighbours 1 N at 1.95 Å, 4 Mo at 2.64 Å
N ×4 at 0.8750 0.1250 0.6250; neighbours 3 Mo at 1.95 Å, 2 Ni at 2.00 Å
Volume 77.4 Å³ per formula unit, formation energy 0.033 eV/atom

NiMoN3
Space group P-1 (No. 2), 20 atoms in the conventional cell
Cell: a = 4.695 Å, b = 7.014 Å, c = 8.665 Å, α = 91.96 °, β = 101.25 °, γ = 96.96 °
Ni ×2 at 0.2506 0.2339 0.5461; neighbours 3 N at 1.78–1.91 Å
Ni ×2 at 0.6940 0.0644 0.6877; neighbours 3 N at 1.76–1.90 Å, 1 Mo at 2.58 Å
Mo ×2 at 0.7421 0.2990 0.9300; neighbours 5 N at 1.72–2.25 Å, 1 Ni at 2.58 Å, 1 Mo at 2.86 Å
Mo ×2 at 0.1290 0.6900 0.7329; neighbours 5 N at 1.77–2.63 Å, 1 Mo at 2.86 Å
N ×2 at 0.4719 0.2539 0.7398; neighbours 2 Ni at 1.78–1.88 Å, 1 Mo at 1.86 Å
N ×2 at 0.9396 0.5533 0.8591; neighbours 3 Mo at 1.77–2.25 Å
N ×2 at 0.9590 0.1329 0.8831; neighbours 1 Mo at 1.72 Å, 1 Ni at 1.90 Å
N ×2 at 0.8882 0.8741 0.6491; neighbours 2 Ni at 1.76–1.79 Å, 1 Mo at 1.89 Å
N ×2 at 0.4230 0.7995 0.8824; neighbours 2 Mo at 1.78–2.04 Å
N ×2 at 0.8928 0.5227 0.4527; neighbours 1 N at 1.25 Å, 1 Ni at 1.91 Å, 2 Mo at 2.13–2.63 Å
Volume 69.3 Å³ per formula unit, formation energy 0.508 eV/atom